Bond lengths by coordination number (computed, from a machine-learned potential)

| bond | neighbours | average length, median (Å) | average length, middle 80% (Å) | crystals | example |
| --- | --- | --- | --- | --- | --- |
| Pd(II)–F | 4 | 1.96 | 1.95–1.97 | 17 | CaPdF4 |
| Pd(II)–F | 6 | 2.16 | 2.14–2.18 | 19 | KPdHfF7 |

* * *

{"bond": "Pt–F", "neighbours": "6", "average length, median (Å)": "1.93", "average length, middle 80% (Å)": "1.88–1.93", "crystals": "35", "example": "SmPtF7"}